Crystal structures (computed, ±0.03 eV/atom)

Li7Mn7P6O24F3
Space group P6_3 (No. 173), 94 atoms in the conventional cell
Cell: a = 13.049 Å, c = 7.391 Å
Li ×6 at 0.7161 0.5881 0.4451; neighbours 4 O at 1.88–2.39 Å
Li ×6 at 0.6866 0.5774 0.9907; neighbours 4 O at 1.98–2.41 Å, 1 F at 2.06 Å
Li ×2 at 0.0000 0.0000 0.3324; neighbours 3 O at 1.87 Å
Mn ×6 at 0.1853 0.9294 0.6874; neighbours 4 O at 2.04–2.08 Å
Mn ×6 at 0.3928 0.8642 0.2238; neighbours 3 O at 2.05–2.13 Å, 2 F at 2.06–2.24 Å
Mn ×2 at 0.6667 0.3333 0.0360; neighbours 3 O at 2.08 Å, 3 F at 2.20 Å
P ×6 at 0.1779 0.9146 0.2583; neighbours 4 O at 1.54 Å
P ×6 at 0.3832 0.8807 0.7913; neighbours 4 O at 1.53 Å
O ×6 at 0.1433 0.0120 0.2606; neighbours 1 P at 1.55 Å, 1 Li at 1.87 Å, 1 Mn at 2.06 Å
O ×6 at 0.6596 0.6874 0.2305; neighbours 1 P at 1.54 Å, 1 Mn at 2.13 Å, 2 Li at 2.39–2.41 Å
O ×6 at 0.4358 0.0153 0.7914; neighbours 1 P at 1.53 Å, 1 Li at 1.98 Å, 1 Mn at 2.05 Å
O ×6 at 0.1061 0.8238 0.1103; neighbours 1 P at 1.54 Å, 1 Li at 1.99 Å, 1 Mn at 2.08 Å
O ×6 at 0.1399 0.8481 0.4397; neighbours 1 P at 1.54 Å, 1 Li at 1.98 Å, 1 Mn at 2.05 Å
O ×6 at 0.4259 0.8437 0.9591; neighbours 1 P at 1.53 Å, 1 Li at 1.96 Å, 1 Mn at 2.05 Å
O ×6 at 0.2479 0.8264 0.7928; neighbours 1 P at 1.54 Å, 1 Li at 1.88 Å, 1 Mn at 2.04 Å
O ×6 at 0.5795 0.4217 0.1202; neighbours 1 P at 1.54 Å, 1 Li at 2.04 Å, 1 Mn at 2.08 Å
F ×6 at 0.7146 0.4677 0.8226; neighbours 1 Li at 2.06 Å, 3 Mn at 2.06–2.24 Å
Volume 544.9 Å³ per formula unit, formation energy -2.584 eV/atom

LiMnPO4F
Space group Pna2_1 (No. 33), 64 atoms in the conventional cell
Cell: a = 12.440 Å, b = 6.171 Å, c = 10.596 Å
Li ×4 at 0.7548 0.7556 0.2415; neighbours 2 F at 1.87–1.96 Å, 2 O at 2.21–2.26 Å
Li ×4 at 0.1061 0.5002 0.4862; neighbours 4 O at 1.92–2.09 Å
Mn ×4 at 0.6173 0.0113 0.9912; neighbours 4 O at 1.87–2.10 Å, 2 F at 1.93–2.09 Å
Mn ×4 at 0.7521 0.2530 0.2405; neighbours 4 O at 1.88–2.00 Å, 2 F at 2.04–2.11 Å
P ×4 at 0.0034 0.3443 0.2389; neighbours 4 O at 1.52–1.55 Å
P ×4 at 0.8173 0.0100 0.4932; neighbours 4 O at 1.51–1.56 Å
O ×4 at 0.1126 0.7929 0.0092; neighbours 1 P at 1.51 Å, 1 Mn at 1.89 Å
O ×4 at 0.2613 0.0182 0.1070; neighbours 1 P at 1.56 Å, 1 Mn at 2.00 Å, 2 Li at 2.09–2.21 Å
O ×4 at 0.5051 0.0230 0.1146; neighbours 1 P at 1.55 Å, 1 Mn at 1.91 Å, 1 Li at 1.95 Å
O ×4 at 0.9017 0.2041 0.2356; neighbours 1 P at 1.53 Å, 1 Mn at 1.89 Å
O ×4 at 0.6028 0.3034 0.2450; neighbours 1 P at 1.54 Å, 1 Mn at 1.88 Å
O ×4 at 0.0031 0.4960 0.3519; neighbours 1 P at 1.52 Å, 1 Li at 1.92 Å, 1 Mn at 2.10 Å
O ×4 at 0.7397 0.0347 0.3788; neighbours 1 P at 1.56 Å, 1 Mn at 2.00 Å, 2 Li at 2.03–2.26 Å
O ×4 at 0.8877 0.8128 0.4757; neighbours 1 P at 1.51 Å, 1 Mn at 1.87 Å
F ×4 at 0.7371 0.9864 0.1284; neighbours 1 Li at 1.87 Å, 2 Mn at 2.04–2.09 Å
F ×4 at 0.7729 0.5191 0.3624; neighbours 2 Mn at 1.93–2.11 Å, 1 Li at 1.96 Å
Volume 101.7 Å³ per formula unit, formation energy -2.509 eV/atom